Relaxed crystal structures (computed, machine-learned potential, ±0.05 eV/atom)

Na2HgS2
Space group Pbca (No. 61), 40 atoms in the conventional cell
Cell: a = 7.200 Å, b = 18.064 Å, c = 7.444 Å
Na ×8 at 0.9997 0.9440 0.7290
Na ×8 at 0.3291 0.8037 0.5449
Hg ×8 at 0.7711 0.3897 0.3478
S ×8 at 0.2034 0.8224 0.8887
S ×8 at 0.7567 0.9508 0.0756
Volume 121.0 Å³ per formula unit, formation energy -0.929 eV/atom

CdCu2Sn3S8
Space group R-3m (No. 166), 42 atoms in the conventional cell
Cell: a = 7.382 Å, c = 18.850 Å
Cd ×3 at 0.6667 0.3333 0.8333
Cu ×6 at 0.0000 0.0000 0.9156
Sn ×9 at 0.3333 0.1667 0.6667
S ×18 at 0.5070 0.4930 0.7437
S ×6 at 0.0000 0.0000 0.7446
Volume 296.5 Å³ per formula unit, formation energy -0.544 eV/atom

MgZrAg2
Space group Cm (No. 8), 8 atoms in the conventional cell
Cell: a = 9.928 Å, b = 2.968 Å, c = 5.213 Å, β = 100.47 °
Mg ×2 at 0.4889 0.5000 0.9471
Zr ×2 at 0.2578 0.5000 0.2876
Ag ×2 at 0.5091 0.0000 0.4839
Ag ×2 at 0.2445 0.0000 0.7814
Volume 75.5 Å³ per formula unit, formation energy 0.023 eV/atom

KCd2H8C10N15O4
Space group P1 (No. 1), 80 atoms in the conventional cell
Cell: a = 10.920 Å, b = 11.001 Å, c = 11.299 Å, α = 116.55 °, β = 95.13 °, γ = 115.63 °
K: neighbours 8 N at 2.86–3.18 Å
Cd: neighbours 5 N at 2.21–2.40 Å, 1 O at 2.32–2.38 Å
H: neighbours 0 to 1 O at 0.96–0.99 Å
C: neighbours 2 N at 1.16–1.30 Å
N: neighbours 1 to 2 C at 1.16–1.30 Å, 0 to 1 Cd at 2.21–2.40 Å, 0 to 1 K at 2.86–3.18 Å
O: neighbours 1 to 2 H at 0.96–0.99 Å, 0 to 1 Cd at 2.32–2.38 Å
Volume 512.6 Å³ per formula unit, formation energy -0.066 eV/atom

Rb4PbO4
Space group P-1 (No. 2), 18 atoms in the conventional cell
Cell: a = 6.790 Å, b = 6.820 Å, c = 10.162 Å, α = 71.50 °, β = 78.88 °, γ = 66.96 °
Rb ×2 at 0.2412 0.7627 0.0308
Rb ×2 at 0.2782 0.5086 0.4395
Rb ×2 at 0.2505 0.4163 0.8338
Rb ×2 at 0.2154 0.9651 0.6202
Pb ×2 at 0.2789 0.1545 0.2472
O ×2 at 0.1205 0.1638 0.0899
O ×2 at 0.0313 0.3013 0.3800
O ×2 at 0.4709 0.3461 0.1898
O ×2 at 0.5335 0.1591 0.6455
Volume 204.7 Å³ per formula unit, formation energy -1.414 eV/atom

CsSb2F7
Space group C2/c (No. 15), 40 atoms in the conventional cell
Cell: a = 19.535 Å, b = 5.249 Å, c = 7.096 Å, β = 96.64 °
Cs ×4 at 0.5000 0.2870 0.2500
Sb ×8 at 0.6658 0.2439 0.7631
F ×8 at 0.8822 0.8682 0.5330
F ×8 at 0.8382 0.3967 0.6521
F ×8 at 0.9295 0.3149 0.3553
F ×4 at 0.7500 0.2500 0.0000
Volume 180.7 Å³ per formula unit, formation energy -2.589 eV/atom

* * *

NbRh
Space group P4/mmm (No. 123), 2 atoms in the conventional cell
Cell: a = 2.840 Å, c = 3.826 Å
Nb ×1 at 0.0000 0.0000 0.0000
Rh ×1 at 0.5000 0.5000 0.5000
Volume 30.9 Å³ per formula unit, formation energy -0.433 eV/atom

Na2CO6
Space group Cc (No. 9), 72 atoms in the conventional cell
Cell: a = 6.454 Å, b = 15.876 Å, c = 10.020 Å, β = 90.15 °
Na ×4 at 0.4803 0.1589 0.3342
Na ×4 at 0.4702 0.3536 0.6344
Na ×4 at 0.0038 0.4725 0.5012
Na ×4 at 0.0074 0.0389 0.5005
C ×4 at 0.7845 0.0336 0.2761
C ×4 at 0.7822 0.4637 0.7244
O ×4 at 0.8028 0.1099 0.3279
O ×4 at 0.7990 0.3922 0.6576
O ×4 at 0.7822 0.0278 0.1478
O ×4 at 0.7888 0.4595 0.8530
O ×4 at 0.5487 0.1969 0.5960
O ×4 at 0.5842 0.3180 0.3580
O ×4 at 0.6580 0.1590 0.6731
O ×4 at 0.7687 0.3272 0.3466
O ×4 at 0.2744 0.4705 0.3524
O ×4 at 0.2652 0.0322 0.6612
O ×4 at 0.6618 0.2382 0.9710
O ×4 at 0.5520 0.2760 0.0476
Volume 128.3 Å³ per formula unit, formation energy -1.200 eV/atom

HgWO4
Space group C2/c (No. 15), 24 atoms in the conventional cell
Cell: a = 11.337 Å, b = 5.996 Å, c = 5.129 Å, β = 112.95 °
Hg ×4 at 0.7500 0.2500 0.5000
W ×4 at 0.0000 0.8123 0.7500
O ×8 at 0.6165 0.8674 0.4731
O ×8 at 0.5965 0.4082 0.5284
Volume 80.3 Å³ per formula unit, formation energy -1.680 eV/atom